## CeRhC2 polymorphs (computed, ±0.6 kcal/mol)

a) P4_3, 57.7 Å³ per formula unit, energy above the lowest 0.0 kcal/mol; a = 3.886 Å, c = 15.298 Å
   Ce (0.642, 0.351, 0.749): 8 C at 2.77–2.89 Å, 6 Rh at 3.08–3.17 Å, 8 Ce at 3.89–4.71 Å
   Rh (0.146, 0.150, 0.594): 4 C at 2.04–2.13 Å, 6 Ce at 3.08–3.17 Å
   C (0.156, 0.847, 0.710): 1 C at 1.35 Å, 2 Rh at 2.05–2.13 Å, 4 Ce at 2.77–2.86 Å
   C (0.356, 0.147, 0.388): 1 C at 1.35 Å, 2 Rh at 2.04–2.08 Å, 4 Ce at 2.81–2.89 Å
b) P4_1, 57.7 Å³ per formula unit, energy above the lowest 0.0 kcal/mol; a = 3.886 Å, c = 15.299 Å
   Ce (0.649, 0.357, 0.625): 8 C at 2.77–2.89 Å, 6 Rh at 3.08–3.17 Å, 8 Ce at 3.89–4.71 Å
   Rh (0.854, 0.150, 0.220): 4 C at 2.04–2.13 Å, 6 Ce at 3.08–3.17 Å
   C (0.844, 0.847, 0.336): 1 C at 1.35 Å, 2 Rh at 2.05–2.13 Å, 4 Ce at 2.77–2.86 Å
   C (0.853, 0.644, 0.264): 1 C at 1.35 Å, 2 Rh at 2.04–2.08 Å, 4 Ce at 2.81–2.89 Å

## CeRuAl polymorphs (±1.9 kJ/mol)

1) Pnma, 57.5 Å³ per formula unit, relative energy 0.0 kJ/mol
   Ce: 6 Ru at 2.77–4.06 Å, 6 Al at 3.06–3.32 Å, 6 Ce at 3.57–4.09 Å
   Al: 4 Ru at 2.61–2.75 Å, 1 to 3 Al at 2.85–2.94 Å, 5 to 7 Ce at 3.06–3.32 Å
   Ru: 3 to 5 Al at 2.61–2.75 Å, 6 Ce at 2.77–4.06 Å
2) P1, 56.0 Å³ per formula unit, relative energy 23.5 kJ/mol
   Ce: 5 to 7 Ru at 2.61–3.43 Å, 5 to 7 Al at 3.17–3.31 Å, 5 to 6 Ce at 2.90–5.08 Å
   Al: 2 to 4 Ru at 2.57–2.82 Å, 2 to 4 Al at 2.72–2.82 Å, 6 Ce at 3.17–3.31 Å
   Ru: 2 to 6 Al at 2.57–2.82 Å, 6 Ce at 2.61–3.43 Å, 0 to 4 Ru at 2.69–2.89 Å

## CeS2 polymorphs (±0.5 kcal/mol)

A) P2_1/c, 65.6 Å³ per formula unit, energy above the lowest 0.0 kcal/mol
   Ce: 9 S at 2.84–3.17 Å
   S: 1 S at 2.13 Å, 4 Ce at 2.85–3.17 Å
   S: 5 Ce at 2.84–3.11 Å
B) Pnma, 65.4 Å³ per formula unit, energy above the lowest 0.1 kcal/mol
   Ce: 9 S at 2.86–3.17 Å
   S: 1 S at 2.10 Å, 4 Ce at 2.88–3.17 Å
   S: 1 S at 2.10 Å, 4 Ce at 2.98–3.07 Å
   S: 5 Ce at 2.86–3.08 Å
C) P4/nmm, 64.0 Å³ per formula unit, energy above the lowest 7.1 kcal/mol
   Ce: 9 S at 2.90–2.98 Å
   S: 5 Ce at 2.90–2.92 Å
   S: 4 Ce at 2.98 Å

## CeSb polymorphs (±1.3 kJ/mol)

a) Fm-3m, 65.2 Å³ per formula unit, energy above the lowest 0.0 kJ/mol
   Ce: 6 Sb at 3.19 Å, 12 Ce at 4.52 Å
   Sb: 6 Ce at 3.19 Å
b) P4/mmm, 56.4 Å³ per formula unit, energy above the lowest 47.2 kJ/mol
   Ce: 8 Sb at 3.35 Å, 6 Ce at 3.37–4.09 Å
   Sb: 8 Ce at 3.35 Å

## CeSe polymorphs (±7 meV/atom)

a) Pm-3m, 47.9 Å³ per formula unit, relative energy 205 meV/atom; a = 3.632 Å
   Ce (0.500, 0.500, 0.500): 8 Se at 3.14 Å
   Se (0.000, 0.000, 0.000): 8 Ce at 3.14 Å
b) Fm-3m, 52.7 Å³ per formula unit, relative energy 0 meV/atom; a = 5.953 Å
   Ce (0.500, 0.500, 0.000): 6 Se at 2.98 Å
   Se (0.500, 0.000, 0.000): 6 Ce at 2.98 Å

## CeSe2 polymorphs (±1.9 kJ/mol)

1) I4/mmm, 84.0 Å³ per formula unit, relative energy 56.9 kJ/mol; a = 5.321 Å, c = 5.932 Å
   Ce: 8 Se at 3.05 Å
   Se: 4 Ce at 3.05 Å
2) R-3m, 98.8 Å³ per formula unit, relative energy 77.8 kJ/mol; a = 13.427 Å, c = 11.388 Å
   Ce: 8 Se at 2.93–3.21 Å
   Se: 4 Ce at 2.93–3.21 Å, 0 to 1 Se at 2.38 Å
3) P2_1/c, 75.8 Å³ per formula unit, relative energy 10.5 kJ/mol; a = 4.304 Å, b = 9.515 Å, c = 7.500 Å, β = 99.2 °
   Ce: 9 Se at 2.97–3.64 Å
   Se: 4 to 5 Ce at 2.97–3.64 Å, 0 to 1 Se at 2.43 Å
4) P1, 89.3 Å³ per formula unit, relative energy 64.0 kJ/mol; a = 5.707 Å, b = 13.461 Å, c = 14.334 Å, α = 103.4 °, β = 90.1 °, γ = 90.5 °
   Ce: 6 to 9 Se at 2.75–4.04 Å
   Se: 0 to 2 Se at 2.26–2.86 Å, 1 to 5 Ce at 2.75–4.04 Å
5) P1, 84.7 Å³ per formula unit, relative energy 62.6 kJ/mol; a = 11.424 Å, b = 12.527 Å, c = 14.235 Å, α = 92.1 °, β = 92.9 °, γ = 92.0 °
   Ce: 7 to 9 Se at 2.78–4.00 Å
   Se: 0 to 2 Se at 2.35–2.46 Å, 2 to 6 Ce at 2.78–4.00 Å
6) P2_1/c, 74.2 Å³ per formula unit, relative energy 0.0 kJ/mol; a = 8.463 Å, b = 4.192 Å, c = 8.369 Å, β = 90.0 °
   Ce: 9 Se at 2.98–3.25 Å
   Se: 0 to 1 Se at 2.47 Å, 4 to 5 Ce at 2.98–3.25 Å
7) P1, 81.0 Å³ per formula unit, relative energy 52.7 kJ/mol; a = 4.176 Å, b = 10.331 Å, c = 15.365 Å, α = 80.2 °, β = 89.6 °, γ = 82.7 °
   Ce: 7 to 9 Se at 2.87–3.66 Å
   Se: 0 to 1 Se at 2.39–2.44 Å, 2 to 6 Ce at 2.87–3.66 Å
8) P6_3/mmc, 89.5 Å³ per formula unit, relative energy 124.1 kJ/mol; a = 4.112 Å, c = 24.446 Å
   Ce: 6 Se at 2.82–2.89 Å
   Se: 3 Ce at 2.82–2.89 Å